Crystal structures (computed, machine-learned potential, ±0.03 eV/atom)

### Rb2Cu3P4O12F4
Space group P2_1/c (No. 14), 50 atoms in the conventional cell
Cell: a = 7.695 Å, b = 9.414 Å, c = 9.204 Å, β = 95.21 °
Rb ×4 at 0.3821 0.5401 0.8138
Cu ×4 at 0.8881 0.6442 0.8152
Cu ×2 at 0.0000 0.5000 0.5000
P ×4 at 0.1117 0.6892 0.1123
P ×4 at 0.6826 0.8129 0.0165
O ×4 at 0.0957 0.6604 0.9508
O ×4 at 0.7291 0.6637 0.9719
O ×4 at 0.3205 0.1690 0.8211
O ×4 at 0.0416 0.6619 0.6458
O ×4 at 0.2223 0.4277 0.5595
O ×4 at 0.9437 0.4208 0.7857
F ×4 at 0.3156 0.7028 0.1486
F ×4 at 0.4896 0.8352 0.9516
Volume 332.0 Å³ per formula unit, formation energy -2.296 eV/atom

### CuPb2O2F2
Space group I4mm (No. 107), 14 atoms in the conventional cell
Cell: a = 3.951 Å, c = 13.842 Å
Cu ×2 at 0.5000 0.5000 0.4996
Pb ×2 at 0.0000 0.0000 0.3878
Pb ×2 at 0.5000 0.5000 0.1505
O ×4 at 0.5000 0.0000 0.4909
F ×4 at 0.0000 0.5000 0.2398
Volume 108.1 Å³ per formula unit, formation energy -1.428 eV/atom

### Cu3Sb4O6F6
Space group I23 (No. 197), 38 atoms in the conventional cell
Cell: a = 8.104 Å
Cu ×6 at 0.0000 0.0000 0.5000
Sb ×8 at 0.3387 0.3387 0.3387
O ×12 at 0.5000 0.5000 0.2490
F ×12 at 0.2313 0.5000 0.0000
Volume 266.1 Å³ per formula unit, formation energy -1.682 eV/atom

### CuSiO4F6
Space group P2_1/c (No. 14), 24 atoms in the conventional cell
Cell: a = 6.262 Å, b = 7.416 Å, c = 8.650 Å, β = 131.95 °
Cu ×2 at 0.5000 0.5000 0.5000
Si ×2 at 0.0000 0.5000 0.0000
O ×4 at 0.5778 0.2470 0.6065
O ×4 at 0.8789 0.5270 0.4475
F ×4 at 0.7690 0.3469 0.9510
F ×4 at 0.0636 0.3733 0.8763
F ×4 at 0.2805 0.3940 0.2367
Volume 149.4 Å³ per formula unit, formation energy -1.404 eV/atom

### CuSnO4F6
Space group P1 (No. 1), 24 atoms in the conventional cell
Cell: a = 7.323 Å, b = 7.421 Å, c = 7.468 Å, α = 111.28 °, β = 91.36 °, γ = 90.64 °
Cu ×1 at 0.0060 0.4857 0.9988
Cu ×1 at 0.5053 0.9880 0.0023
Sn ×1 at 0.5045 0.4876 0.0042
Sn ×1 at 0.0068 0.9859 0.0019
O ×1 at 0.5909 0.1446 0.4855
O ×1 at 0.4623 0.0251 0.4681
O ×1 at 0.8714 0.5799 0.5785
O ×1 at 0.9524 0.5438 0.4235
O ×1 at 0.6229 0.1910 0.3409
O ×1 at 0.3873 0.7768 0.6720
O ×1 at 0.9361 0.6667 0.3412
O ×1 at 0.0837 0.2896 0.6649
F ×1 at 0.5264 0.2010 0.9196
F ×1 at 0.4867 0.7726 0.0810
F ×1 at 0.0728 0.9605 0.7497
F ×1 at 0.9478 0.0062 0.2529
F ×1 at 0.9417 0.2610 0.0543
F ×1 at 0.0707 0.7087 0.9422
F ×1 at 0.5905 0.5172 0.2538
F ×1 at 0.4128 0.4576 0.7547
F ×1 at 0.7599 0.5035 0.9216
F ×1 at 0.2491 0.4683 0.0829
F ×1 at 0.7462 0.9152 0.9182
F ×1 at 0.2658 0.0632 0.0872
Volume 189.0 Å³ per formula unit, formation energy -1.222 eV/atom

### Sr2CuO2F2
Space group Imm2 (No. 44), 14 atoms in the conventional cell
Cell: a = 3.843 Å, b = 4.191 Å, c = 12.800 Å
Sr ×2 at 0.5000 0.5000 0.8471
Sr ×2 at 0.0000 0.0000 0.6519
Cu ×2 at 0.5000 0.5000 0.5022
O ×2 at 0.0000 0.5000 0.7425
O ×2 at 0.5000 0.0000 0.9901
F ×2 at 0.5000 0.0000 0.7559
F ×2 at 0.5000 0.0000 0.5099
Volume 103.1 Å³ per formula unit, formation energy -2.616 eV/atom

### Sr3Cu2O4F4
Space group I-4m2 (No. 119), 26 atoms in the conventional cell
Cell: a = 3.714 Å, c = 23.998 Å
Sr ×2 at 0.5000 0.5000 0.5000
Sr ×4 at 0.5000 0.5000 0.6741
Cu ×4 at 0.0000 0.0000 0.4107
O ×4 at 0.5000 0.0000 0.4086
O ×4 at 0.5000 0.0000 0.5848
F ×2 at 0.0000 0.0000 0.5000
F ×4 at 0.0000 0.0000 0.3217
F ×2 at 0.0000 0.5000 0.2500
Volume 165.5 Å³ per formula unit, formation energy -2.456 eV/atom

### Sr2CuO2F2
Space group I4/mmm (No. 139), 14 atoms in the conventional cell
Cell: a = 3.950 Å, c = 12.707 Å
Sr ×4 at 0.0000 0.0000 0.3658
Cu ×2 at 0.0000 0.0000 0.0000
O ×4 at 0.5000 0.0000 0.5000
F ×4 at 0.0000 0.5000 0.2500
Volume 99.1 Å³ per formula unit, formation energy -2.941 eV/atom